# Relaxed crystal structure (computed, ±3 kJ/mol per atom)

### CaCuMo2O7
Space group P-1 (No. 2), 66 atoms in the conventional cell
Cell: a = 9.020 Å, b = 9.797 Å, c = 11.547 Å, α = 102.62 °, β = 94.28 °, γ = 91.91 °
Ca ×2 at 0.5730 0.8347 0.4088; neighbours 6 O at 2.30–2.43 Å
Ca ×2 at 0.0745 0.5157 0.2447; neighbours 6 O at 2.29–2.37 Å
Ca ×2 at 0.5732 0.1720 0.0774; neighbours 6 O at 2.24–2.41 Å
Cu ×2 at 0.0634 0.1302 0.5836; neighbours 2 O at 1.86–1.89 Å
Cu ×2 at 0.4661 0.5073 0.7733; neighbours 2 O at 1.83–1.88 Å
Cu ×2 at 0.0453 0.8106 0.9290; neighbours 3 O at 1.87–2.25 Å
Mo ×2 at 0.7511 0.7557 0.7049; neighbours 5 O at 1.73–2.03 Å
Mo ×2 at 0.2567 0.8381 0.6094; neighbours 5 O at 1.74–2.35 Å
Mo ×2 at 0.7672 0.9148 0.1539; neighbours 5 O at 1.72–2.07 Å
Mo ×2 at 0.2179 0.8581 0.1968; neighbours 4 O at 1.74–1.80 Å
Mo ×2 at 0.7175 0.5222 0.0368; neighbours 4 O at 1.73–1.84 Å
Mo ×2 at 0.2577 0.4447 0.5408; neighbours 5 O at 1.72–2.05 Å
O ×2 at 0.2236 0.8268 0.0379; neighbours 1 Mo at 1.80 Å, 1 Cu at 1.95 Å, 1 Ca at 2.35 Å
O ×2 at 0.2266 0.0794 0.6756; neighbours 1 Cu at 1.89 Å, 2 Mo at 1.95–2.35 Å, 1 Ca at 2.33 Å
O ×2 at 0.1892 0.0373 0.2592; neighbours 2 Mo at 1.78–2.03 Å
O ×2 at 0.1195 0.5333 0.9041; neighbours 1 Mo at 1.73 Å, 1 Ca at 2.32 Å
O ×2 at 0.5909 0.0893 0.4493; neighbours 1 Mo at 1.77 Å, 2 Ca at 2.31–2.43 Å
O ×2 at 0.0833 0.7513 0.2412; neighbours 1 Mo at 1.75 Å, 1 Ca at 2.32 Å
O ×2 at 0.7165 0.7042 0.1057; neighbours 2 Mo at 1.79–2.04 Å
O ×2 at 0.9050 0.5532 0.3900; neighbours 1 Mo at 1.72 Å, 1 Ca at 2.33 Å
O ×2 at 0.2687 0.5064 0.1166; neighbours 1 Mo at 1.75 Å, 1 Ca at 2.37 Å
O ×2 at 0.5926 0.9355 0.0709; neighbours 1 Mo at 1.82 Å, 2 Ca at 2.24–2.32 Å
O ×2 at 0.2468 0.4488 0.3741; neighbours 2 Mo at 1.93–2.01 Å, 1 Ca at 2.29 Å
O ×2 at 0.5641 0.4109 0.0681; neighbours 1 Mo at 1.84 Å, 1 Cu at 1.88 Å, 1 Ca at 2.37 Å
O ×2 at 0.0699 0.0780 0.9137; neighbours 1 Mo at 1.72 Å, 1 Cu at 2.25 Å
O ×2 at 0.9194 0.7262 0.7943; neighbours 1 Mo at 1.84 Å, 1 Cu at 1.87 Å, 1 Ca at 2.32 Å
O ×2 at 0.7031 0.3420 0.4145; neighbours 2 Mo at 1.78–2.05 Å
O ×2 at 0.7461 0.7600 0.5363; neighbours 2 Mo at 1.95–2.01 Å, 1 Ca at 2.31 Å
O ×2 at 0.6079 0.1782 0.7455; neighbours 1 Mo at 1.74 Å, 1 Ca at 2.30 Å
O ×2 at 0.9109 0.1629 0.4765; neighbours 1 Mo at 1.74 Å, 1 Cu at 1.86 Å
O ×2 at 0.4372 0.4101 0.6184; neighbours 1 Cu at 1.83 Å, 1 Mo at 1.87 Å, 1 Ca at 2.35 Å
O ×2 at 0.4174 0.2367 0.2314; neighbours 1 Mo at 1.73 Å, 1 Ca at 2.34 Å
O ×2 at 0.7545 0.1266 0.2264; neighbours 2 Mo at 1.86–2.07 Å, 1 Ca at 2.41 Å
Volume 165.3 Å³ per formula unit, formation energy -2180 kJ/mol